Crystal structures of BaMgCu3O4 (computed, ±6 kJ/mol)

1) P1, 135.0 Å³ per formula unit, relative energy 0.0 kJ/mol
   Ba: 6 O at 2.54–2.84 Å
   Mg: 4 O at 1.94–2.06 Å
   Cu: 2 to 3 O at 1.81–1.93 Å, 0 to 1 Cu at 2.39 Å
   O: 1 to 3 Cu at 1.81–1.93 Å, 0 to 2 Mg at 1.94–2.06 Å, 1 to 2 Ba at 2.54–2.84 Å

2) P2/m, 132.1 Å³ per formula unit, relative energy 83.8 kJ/mol
   Ba: 8 O at 2.67–2.78 Å
   Mg: 4 O at 2.08 Å
   Cu: 2 O at 1.79–1.83 Å, 1 to 2 Cu at 2.45 Å
   O: 1 to 2 Cu at 1.79–1.83 Å, 0 to 2 Mg at 2.08 Å, 2 Ba at 2.67–2.78 Å

Relaxed crystal structure (±0.03 eV/atom)

### Ba2CuP2O8
Space group C2/m (No. 12), 26 atoms in the conventional cell
Cell: a = 12.111 Å, b = 5.125 Å, c = 6.838 Å, β = 105.60 °
Ba ×4 at 0.3257 0.5000 0.2853; neighbours 9 O at 2.61–2.96 Å
Cu ×2 at 0.5000 0.0000 0.0000; neighbours 4 O at 1.94 Å
P ×4 at 0.3663 0.5000 0.7982; neighbours 4 O at 1.51–1.56 Å
O ×8 at 0.1224 0.2439 0.0622; neighbours 1 P at 1.56 Å, 1 Cu at 1.94 Å, 2 Ba at 2.84–2.90 Å
O ×4 at 0.2444 0.5000 0.6559; neighbours 1 P at 1.53 Å, 3 Ba at 2.76–2.96 Å
O ×4 at 0.0463 0.0000 0.3235; neighbours 1 P at 1.51 Å, 2 Ba at 2.61–2.71 Å
Volume 204.4 Å³ per formula unit, formation energy -2.808 eV/atom